Reactions of solids, 0 K (computed)

ScCl3 + GdBr3 ⟶ ScBr3 + GdCl3   35 ± 6 kJ/mol
Li2Se + CdS ⟶ Li2S + CdSe   -17 ± 14 kJ/mol
2 Sr3N2 + 3 HfO2 ⟶ 6 SrO + Hf3N4   -811 ± 60 kJ/mol


Mixtures of solids and their lowest-energy products at 0 K

ScCl3 + 3 Rb = Sc + 3 RbCl   -357 ± 13 kJ/mol
Lu2O3 + 2 PbO2 = Pb2Lu2O7   -4 ± 18 kJ/mol
2 Au2O3 + 3 W = 4 Au + 3 WO2   -1718 ± 20 kJ/mol
MoF6 + 2 Lu = Mo + 2 LuF3   -1742 ± 17 kJ/mol
2 GaI3 + 3 Pb = 2 Ga + 3 PbI2   -75 ± 20 kJ/mol
Tm2Te3 + Dy = DyTe + 2 TmTe   -135 ± 20 kJ/mol
ZnSe + Fe: no products of lower energy found
ReSe2 + ZrSe2: no products of lower energy found


ScCl3 + Co: no products of lower energy found
Dy2Se3 + Sb2Se3: no products of lower energy found
Dy2O3 + Tb: no products of lower energy found